# Relaxed crystal structures (calculated, ±5 kJ/mol per atom)

### Sr2MnN2
Space group Cmce (No. 64), 40 atoms in the conventional cell
Cell: a = 5.361 Å, b = 11.468 Å, c = 12.318 Å
Sr ×8 at 0.0000 0.9492 0.8594; neighbours 5 N at 2.54–2.81 Å
Sr ×8 at 0.0000 0.6407 0.9330; neighbours 5 N at 2.63–2.85 Å
Mn ×8 at 0.0000 0.7656 0.6681; neighbours 2 N at 1.79–1.81 Å
N ×8 at 0.0000 0.9200 0.6391; neighbours 1 Mn at 1.81 Å, 5 Sr at 2.63–2.73 Å
N ×8 at 0.0000 0.6556 0.5653; neighbours 1 Mn at 1.79 Å, 5 Sr at 2.54–2.85 Å
Volume 94.7 Å³ per formula unit, formation energy -282 kJ/mol

### Li6Mn5FeB6O18
Space group Pm (No. 6), 72 atoms in the conventional cell
Cell: a = 8.113 Å, b = 12.478 Å, c = 8.130 Å, β = 119.93 °
Li ×1 at 0.9837 0.0000 0.6993; neighbours 4 O at 1.92–1.96 Å
Li ×2 at 0.9834 0.7494 0.7000; neighbours 4 O at 1.93–1.98 Å
Li ×1 at 0.9831 0.5000 0.7006; neighbours 4 O at 1.95–1.97 Å
Li ×1 at 0.3008 0.0000 0.2842; neighbours 4 O at 1.92–1.96 Å
Li ×2 at 0.2999 0.2510 0.2834; neighbours 4 O at 1.92–1.97 Å
Li ×1 at 0.2992 0.5000 0.2826; neighbours 4 O at 1.92–1.97 Å
Li ×2 at 0.7153 0.2506 0.0154; neighbours 4 O at 1.92–1.96 Å
Li ×1 at 0.7146 0.5000 0.0148; neighbours 4 O at 1.93–1.97 Å
Li ×1 at 0.7161 0.0000 0.0159; neighbours 4 O at 1.92–1.96 Å
Mn ×2 at 0.3596 0.8750 0.9884; neighbours 5 O at 2.07–2.15 Å
Mn ×2 at 0.3606 0.3751 0.9887; neighbours 5 O at 2.07–2.15 Å
Mn ×2 at 0.0114 0.3752 0.3724; neighbours 5 O at 2.06–2.15 Å
Mn ×2 at 0.0116 0.8748 0.3705; neighbours 5 O at 2.07–2.15 Å
Mn ×2 at 0.6295 0.8738 0.6403; neighbours 5 O at 2.07–2.16 Å
Fe ×2 at 0.6302 0.3761 0.6383; neighbours 5 O at 2.01–2.14 Å
B ×2 at 0.0002 0.8748 0.0000; neighbours 3 O at 1.38 Å
B ×2 at 0.9966 0.3752 0.9996; neighbours 3 O at 1.38 Å
B ×2 at 0.6669 0.7486 0.3346; neighbours 3 O at 1.37 Å
B ×1 at 0.6670 0.0000 0.3333; neighbours 3 O at 1.38 Å
B ×1 at 0.6670 0.5000 0.3360; neighbours 3 O at 1.37 Å
B ×1 at 0.3338 0.0000 0.6666; neighbours 3 O at 1.38 Å
B ×2 at 0.3349 0.2511 0.6663; neighbours 3 O at 1.38 Å
B ×1 at 0.3361 0.5000 0.6658; neighbours 3 O at 1.38 Å
O ×2 at 0.9230 0.1252 0.8053; neighbours 1 B at 1.38 Å, 2 Li at 1.96 Å, 1 Mn at 2.07 Å
O ×2 at 0.9151 0.3752 0.8038; neighbours 1 B at 1.39 Å, 2 Li at 1.97 Å, 1 Fe at 2.01 Å
O ×2 at 0.5776 0.7465 0.4410; neighbours 1 B at 1.38 Å, 1 Li at 1.96 Å, 1 Fe at 2.10 Å, 1 Mn at 2.16 Å
O ×1 at 0.5783 0.0000 0.4400; neighbours 1 B at 1.38 Å, 1 Li at 1.96 Å, 2 Mn at 2.15 Å
O ×1 at 0.5775 0.5000 0.4424; neighbours 1 B at 1.38 Å, 1 Li at 1.96 Å, 2 Fe at 2.11 Å
O ×2 at 0.1954 0.8748 0.1176; neighbours 1 B at 1.38 Å, 2 Li at 1.96 Å, 1 Mn at 2.07 Å
O ×2 at 0.1922 0.3752 0.1132; neighbours 1 B at 1.38 Å, 2 Li at 1.97 Å, 1 Mn at 2.07 Å
O ×2 at 0.8621 0.7501 0.4235; neighbours 1 B at 1.37 Å, 1 Li at 1.95 Å, 2 Mn at 2.14 Å
O ×1 at 0.8622 0.5000 0.4249; neighbours 1 B at 1.37 Å, 1 Li at 1.95 Å, 2 Mn at 2.14 Å
O ×1 at 0.8623 0.0000 0.4220; neighbours 1 B at 1.38 Å, 1 Li at 1.96 Å, 2 Mn at 2.14 Å
O ×2 at 0.5606 0.7499 0.1396; neighbours 1 B at 1.38 Å, 1 Li at 1.96 Å, 2 Mn at 2.14 Å
O ×1 at 0.5605 0.0000 0.1383; neighbours 1 B at 1.38 Å, 1 Li at 1.96 Å, 2 Mn at 2.14 Å
O ×1 at 0.5607 0.5000 0.1409; neighbours 1 B at 1.38 Å, 1 Li at 1.97 Å, 2 Mn at 2.14 Å
O ×1 at 0.2499 0.0000 0.7781; neighbours 1 B at 1.38 Å, 1 Li at 1.92 Å, 2 Mn at 2.15 Å
O ×1 at 0.2527 0.5000 0.7782; neighbours 1 B at 1.38 Å, 1 Li at 1.95 Å, 2 Mn at 2.15 Å
O ×2 at 0.2511 0.2505 0.7782; neighbours 1 B at 1.38 Å, 1 Li at 1.93 Å, 2 Mn at 2.15 Å
O ×2 at 0.8825 0.8747 0.0775; neighbours 1 B at 1.38 Å, 2 Li at 1.96 Å, 1 Mn at 2.07 Å
O ×2 at 0.8823 0.3753 0.0804; neighbours 1 B at 1.38 Å, 2 Li at 1.95 Å, 1 Mn at 2.06 Å
O ×1 at 0.5293 0.0000 0.7502; neighbours 1 B at 1.38 Å, 1 Li at 1.92 Å, 2 Mn at 2.16 Å
O ×2 at 0.5302 0.2521 0.7489; neighbours 1 B at 1.38 Å, 1 Li at 1.92 Å, 1 Fe at 2.14 Å, 1 Mn at 2.15 Å
O ×1 at 0.5314 0.5000 0.7473; neighbours 1 B at 1.38 Å, 1 Li at 1.93 Å, 2 Fe at 2.13 Å
O ×2 at 0.2224 0.2505 0.4713; neighbours 1 B at 1.38 Å, 1 Li at 1.92 Å, 2 Mn at 2.15 Å
O ×1 at 0.2224 0.0000 0.4715; neighbours 1 B at 1.38 Å, 1 Li at 1.92 Å, 2 Mn at 2.15 Å
O ×1 at 0.2225 0.5000 0.4710; neighbours 1 B at 1.38 Å, 1 Li at 1.92 Å, 2 Mn at 2.15 Å
Volume 356.6 Å³ per formula unit, formation energy -8507 kJ/mol

### NiBiP2O9
Space group P2_1/c (No. 14), 52 atoms in the conventional cell
Cell: a = 6.364 Å, b = 13.891 Å, c = 9.569 Å, β = 126.49 °
Ni ×2 at 0.5000 0.0000 0.5000; neighbours 6 O at 1.83–2.15 Å
Ni ×2 at 0.0000 0.5000 0.0000; neighbours 6 O at 1.85–2.10 Å
Bi ×4 at 0.8968 0.1290 0.1467; neighbours 6 O at 2.00–2.12 Å
P ×4 at 0.3940 0.0556 0.1567; neighbours 4 O at 1.52–1.55 Å
P ×4 at 0.8495 0.3253 0.1137; neighbours 4 O at 1.52–1.59 Å
O ×4 at 0.3626 0.6169 0.8954; neighbours 1 P at 1.53 Å, 1 Ni at 1.83 Å
O ×4 at 0.0473 0.3828 0.1071; neighbours 1 P at 1.52 Å, 1 Ni at 1.85 Å
O ×4 at 0.4026 0.5276 0.1506; neighbours 1 P at 1.55 Å, 2 Ni at 1.92–2.10 Å
O ×4 at 0.1038 0.0495 0.3630; neighbours 2 Ni at 1.91–2.15 Å, 1 Bi at 2.00 Å
O ×4 at 0.9944 0.2619 0.2814; neighbours 1 P at 1.56 Å, 1 Bi at 2.12 Å
O ×4 at 0.4688 0.5981 0.4155; neighbours 1 P at 1.52 Å, 1 Bi at 2.08 Å
O ×4 at 0.2212 0.3638 0.6468; neighbours 1 P at 1.53 Å, 1 Bi at 2.07 Å
O ×4 at 0.2751 0.7422 0.5285; neighbours 1 P at 1.59 Å, 1 Bi at 2.07 Å
O ×4 at 0.2346 0.5331 0.5580; neighbours 1 P at 1.52 Å, 1 Bi at 2.09 Å
Volume 170.0 Å³ per formula unit, formation energy -2044 kJ/mol

### K3TaBr6
Space group Fm-3m (No. 225), 40 atoms in the conventional cell
Cell: a = 11.221 Å
K ×8 at 0.7500 0.2500 0.2500; neighbours 12 Br at 3.97 Å
K ×4 at 0.0000 0.0000 0.5000; neighbours 6 Br at 3.01 Å
Ta ×4 at 0.5000 0.5000 0.0000; neighbours 6 Br at 2.60 Å
Br ×24 at 0.2319 0.0000 0.0000; neighbours 1 Ta at 2.60 Å, 5 K at 3.01–3.97 Å
Volume 353.2 Å³ per formula unit, formation energy -1383 kJ/mol
Same arrangement of atoms: Rb3GdCl6, K3AuCl6, K3TaI6, K3FeF6